## Isostructural RbG3, G = Ca, Sr and Ba, I4/mmm (No. 139) (computed, from a machine-learned potential, ±0.05 eV/atom)

compound,a (Å),c (Å),volume per formula unit (Å³),shortest distance from G (Å),formation energy from the elements (eV/atom)
RbCa3,5.917,11.412,199.8,4.11,0.193
RbSr3,6.193,12.473,239.2,4.38,0.122
RbBa3,6.388,13.292,271.2,4.52,0.124

---

## Isostructural RbTS2, T = La, Ce, Pr, Nd, Sm, Eu, Gd, Tb, Dy, Ho, Er, Tm, Yb and Lu, R-3m (No. 166) (±0.03 eV per atom)

compound: RbLaS2, RbCeS2, RbPrS2, RbNdS2, RbSmS2, RbEuS2, RbGdS2, RbTbS2, RbDyS2, RbHoS2, RbErS2, RbTmS2, RbYbS2, RbLuS2
a (Å): 4.276, 4.225, 4.193, 4.169, 4.125, 4.108, 4.074, 4.057, 4.055, 4.039, 4.025, 4.007, 3.983, 3.957
c (Å): 22.740, 22.723, 22.710, 22.706, 22.699, 22.711, 22.756, 22.723, 22.637, 22.632, 22.622, 22.613, 22.661, 22.692
formation energy (eV per formula unit): -8.62, -8.59, -8.49, -8.51, -8.49, -7.57, -8.51, -8.56, -8.62, -8.63, -8.66, -8.59, -7.90, -8.55

---

## Isostructural RbQBr3, Q = Sc, V, Mn, Co and Ni, P6_3/mmc (No. 194) (±3 kJ/mol per atom)

compound,a (Å),c (Å),volume per formula unit (Å³),formation energy from the elements (kJ/mol)
RbScBr3,7.596,6.130,153.2,-906
RbVBr3,7.340,6.259,146.0,-749
RbMnBr3,7.406,6.421,152.5,-783
RbCoBr3,7.309,6.234,144.2,-604
RbNiBr3,7.252,6.154,140.1,-602

---

## Isostructural RbMCl3, M = Ti, V, Fe, Co and Ni, P6_3/mmc (No. 194) (±0.03 eV/atom)

compound  a (Å)  c (Å)  energy of formation (eV/atom)
RbTiCl3   7.045  6.010  -2.001
RbVCl3    6.962  5.959  -1.928
RbFeCl3   6.985  5.916  -1.679
RbCoCl3   6.922  5.932  -1.608
RbNiCl3   6.876  5.845  -1.602